Relaxed crystal structures (calculated, ±3 kJ/mol per atom)

TlBa2MgCu2YO7
Space group Cm (No. 8), 28 atoms in the conventional cell
Cell: a = 28.361 Å, b = 4.133 Å, c = 3.521 Å, β = 94.77 °
Ba ×2; neighbours 7 O at 2.62–2.88 Å
Ba ×2; neighbours 7 O at 2.54–3.37 Å
Y ×2; neighbours 6 O at 2.15–2.36 Å
Mg ×2; neighbours 5 O at 2.05–2.28 Å
Tl ×2; neighbours 3 O at 2.36–2.39 Å
Cu ×2; neighbours 5 O at 1.96–2.29 Å
Cu ×2; neighbours 4 O at 1.88–2.13 Å
O ×2; neighbours 1 Cu at 1.96 Å, 1 Tl at 2.39 Å, 4 Ba at 2.62–2.81 Å
O ×2; neighbours 2 Cu at 2.08 Å, 2 Y at 2.33–2.36 Å, 2 Ba at 2.81–2.88 Å
O ×2; neighbours 2 Cu at 1.96–2.29 Å, 2 Y at 2.15 Å
O ×2; neighbours 2 Cu at 1.88 Å, 2 Mg at 2.13 Å, 1 Ba at 2.96 Å
O ×2; neighbours 2 Tl at 2.36 Å, 3 Ba at 2.54–2.95 Å
O ×2; neighbours 2 Cu at 2.13 Å, 1 Mg at 2.28 Å, 2 Y at 2.35–2.36 Å
O ×2; neighbours 2 Mg at 2.05–2.25 Å, 4 Ba at 2.62–3.37 Å
Volume 205.6 Å³ per formula unit, formation energy -2866 kJ/mol

Ba2MgCu4TmO8
Space group Pm (No. 6), 16 atoms in the conventional cell
Cell: a = 3.765 Å, b = 3.859 Å, c = 15.223 Å, β = 95.85 °
Ba ×1; neighbours 8 O at 2.74–2.91 Å
Ba ×1; neighbours 10 O at 2.70–3.36 Å
Tm ×1; neighbours 8 O at 2.34–2.39 Å
Mg ×1; neighbours 4 O at 1.97–2.08 Å
Cu ×1; neighbours 4 O at 1.89–1.94 Å
Cu ×1; neighbours 5 O at 1.90–2.43 Å
Cu ×1; neighbours 2 O at 1.79–1.83 Å
Cu ×1; neighbours 4 O at 1.91–2.12 Å
O ×1; neighbours 2 Cu at 1.83–2.12 Å, 2 Mg at 1.97 Å
O ×1; neighbours 2 Cu at 1.96 Å, 2 Mg at 2.04–2.08 Å, 2 Ba at 3.13–3.36 Å
O ×1; neighbours 2 Cu at 1.94 Å, 2 Tm at 2.37 Å, 2 Ba at 2.86 Å
O ×1; neighbours 2 Cu at 1.94 Å, 2 Tm at 2.34 Å, 2 Ba at 2.90 Å
O ×1; neighbours 2 Cu at 1.89 Å, 2 Tm at 2.39 Å, 2 Ba at 2.91 Å
O ×1; neighbours 2 Cu at 1.90 Å, 2 Tm at 2.36 Å, 2 Ba at 2.94 Å
O ×1; neighbours 1 Cu at 1.79 Å, 4 Ba at 2.74–2.77 Å
O ×1; neighbours 2 Cu at 1.91–2.43 Å, 4 Ba at 2.70–2.77 Å
Volume 220.0 Å³ per formula unit, formation energy -3193 kJ/mol

Ba2MgCu3TmO7
Space group Cm (No. 8), 28 atoms in the conventional cell
Cell: a = 28.299 Å, b = 3.775 Å, c = 3.850 Å, β = 95.52 °
Ba ×2; neighbours 9 O at 2.69–2.94 Å
Ba ×2; neighbours 8 O at 2.73–2.91 Å
Tm ×2; neighbours 8 O at 2.35–2.38 Å
Mg ×2; neighbours 3 O at 1.89–2.00 Å
Cu ×2; neighbours 4 O at 1.90–1.93 Å
Cu ×2; neighbours 4 O at 1.90–1.94 Å
Cu ×2; neighbours 2 O at 1.80 Å
O ×2; neighbours 2 Cu at 1.90 Å, 2 Tm at 2.36 Å, 2 Ba at 2.92–2.94 Å
O ×2; neighbours 1 Cu at 1.80 Å, 4 Ba at 2.73–2.77 Å
O ×2; neighbours 2 Cu at 1.90 Å, 2 Tm at 2.38 Å, 2 Ba at 2.91 Å
O ×2; neighbours 2 Cu at 1.94 Å, 2 Tm at 2.35 Å, 2 Ba at 2.89 Å
O ×2; neighbours 2 Cu at 1.93 Å, 2 Tm at 2.36 Å, 2 Ba at 2.88 Å
O ×2; neighbours 1 Mg at 1.89 Å, 4 Ba at 2.69–2.82 Å
O ×2; neighbours 1 Cu at 1.81 Å, 2 Mg at 2.00 Å, 1 Ba at 2.94 Å
Volume 204.7 Å³ per formula unit, formation energy -3005 kJ/mol

Ba2MgCu3TmO7
Space group Cm (No. 8), 28 atoms in the conventional cell
Cell: a = 28.824 Å, b = 3.918 Å, c = 3.555 Å, β = 90.80 °
Ba ×2; neighbours 7 O at 2.67–2.98 Å
Ba ×2; neighbours 8 O at 2.67–3.35 Å
Tm ×2; neighbours 6 O at 2.12–2.45 Å
Mg ×2; neighbours 4 O at 1.92–2.05 Å
Cu ×2; neighbours 4 O at 1.85–1.99 Å
Cu ×2; neighbours 5 O at 1.97–2.22 Å
Cu ×2; neighbours 2 O at 1.78 Å
O ×2; neighbours 2 Cu at 1.97 Å, 1 Mg at 2.05 Å, 2 Tm at 2.30–2.45 Å
O ×2; neighbours 1 Cu at 1.85 Å, 4 Ba at 2.67–2.75 Å
O ×2; neighbours 2 Cu at 1.99 Å, 2 Tm at 2.23–2.40 Å, 2 Ba at 3.13–3.35 Å
O ×2; neighbours 2 Cu at 1.98–2.22 Å, 2 Mg at 2.03 Å, 1 Ba at 2.96 Å
O ×2; neighbours 2 Cu at 1.97–2.06 Å, 2 Tm at 2.12 Å
O ×2; neighbours 1 Mg at 1.92 Å, 4 Ba at 2.67–2.83 Å
O ×2; neighbours 2 Cu at 1.78 Å, 4 Ba at 2.96–2.98 Å
Volume 200.7 Å³ per formula unit, formation energy -2922 kJ/mol

Ba2MgCu3TmO7
Space group Cm (No. 8), 28 atoms in the conventional cell
Cell: a = 25.732 Å, b = 4.030 Å, c = 3.645 Å, β = 96.56 °
Ba ×2; neighbours 10 O at 2.72–3.41 Å
Ba ×2; neighbours 8 O at 2.64–3.06 Å
Tm ×2; neighbours 6 O at 2.20–2.39 Å
Mg ×2; neighbours 4 O at 2.00–2.15 Å
Cu ×2; neighbours 4 O at 2.04–2.16 Å
Cu ×2; neighbours 5 O at 1.95–2.21 Å
Cu ×2; neighbours 4 O at 1.91–2.02 Å
O ×2; neighbours 2 Cu at 1.95 Å, 2 Tm at 2.20 Å, 2 Ba at 3.41 Å
O ×2; neighbours 1 Cu at 1.99 Å, 1 Mg at 2.00 Å, 4 Ba at 2.70–2.74 Å
O ×2; neighbours 2 Mg at 2.03 Å, 2 Cu at 2.14–2.16 Å, 2 Ba at 2.75–3.06 Å
O ×2; neighbours 2 Cu at 2.03 Å, 2 Tm at 2.27 Å, 2 Ba at 2.92 Å
O ×2; neighbours 2 Cu at 2.04 Å, 1 Mg at 2.15 Å, 2 Tm at 2.38 Å
O ×2; neighbours 2 Cu at 1.91–2.21 Å, 4 Ba at 2.72 Å
O ×2; neighbours 2 Cu at 2.02 Å, 4 Ba at 2.64–2.73 Å
Volume 187.8 Å³ per formula unit, formation energy -2922 kJ/mol

BaMgCuV2O8
Space group Iba2 (No. 45), 104 atoms in the conventional cell
Cell: a = 8.269 Å, b = 12.817 Å, c = 12.157 Å
Ba ×8; neighbours 12 O at 2.74–3.22 Å
Mg ×8; neighbours 6 O at 2.02–2.20 Å
V ×4; neighbours 4 O at 1.68–1.76 Å
V ×4; neighbours 4 O at 1.70–1.74 Å
V ×8; neighbours 4 O at 1.68–1.74 Å
Cu ×8; neighbours 6 O at 1.92–2.35 Å
O ×8; neighbours 1 V at 1.76 Å, 1 Cu at 1.96 Å, 1 Mg at 2.09 Å, 1 Ba at 2.97 Å
O ×8; neighbours 1 V at 1.74 Å, 1 Mg at 2.02 Å, 1 Cu at 2.08 Å, 1 Ba at 3.02 Å
O ×8; neighbours 1 V at 1.73 Å, 2 Cu at 1.92–2.35 Å, 1 Ba at 2.85 Å
O ×8; neighbours 1 V at 1.74 Å, 2 Mg at 2.03–2.20 Å, 1 Ba at 2.99 Å
O ×8; neighbours 1 V at 1.68 Å, 1 Mg at 2.07 Å, 2 Ba at 2.74–3.22 Å
O ×8; neighbours 1 V at 1.70 Å, 1 Cu at 2.02 Å, 2 Ba at 2.76–3.19 Å
O ×8; neighbours 1 V at 1.68 Å, 1 Cu at 2.25 Å, 2 Ba at 2.74–2.89 Å
O ×8; neighbours 1 V at 1.71 Å, 1 Mg at 2.11 Å, 2 Ba at 2.74–2.95 Å
Volume 161.1 Å³ per formula unit, formation energy -3175 kJ/mol

Ba2MgCuWO6
Space group P-1 (No. 2), 11 atoms in the conventional cell
Cell: a = 5.348 Å, b = 6.091 Å, c = 6.150 Å, α = 115.26 °, β = 101.16 °, γ = 101.23 °
Ba ×2; neighbours 8 O at 2.51–3.53 Å
Mg ×1; neighbours 6 O at 2.01–2.16 Å
Cu ×1; neighbours 2 O at 1.86 Å
W ×1; neighbours 6 O at 1.90–2.07 Å
O ×2; neighbours 1 Cu at 1.86 Å, 1 W at 2.07 Å, 1 Mg at 2.14 Å, 2 Ba at 2.81–2.90 Å
O ×2; neighbours 1 Mg at 2.01 Å, 1 W at 2.01 Å, 3 Ba at 2.51–3.50 Å
O ×2; neighbours 1 W at 1.90 Å, 1 Mg at 2.16 Å, 3 Ba at 2.70–3.53 Å
Volume 168.8 Å³ per formula unit, formation energy -2544 kJ/mol

BaMgCu2YO5
Space group Cm (No. 8), 20 atoms in the conventional cell
Cell: a = 5.544 Å, b = 5.496 Å, c = 8.996 Å, β = 103.55 °
Ba ×2; neighbours 8 O at 2.81–2.99 Å
Y ×2; neighbours 8 O at 2.26–3.09 Å
Mg ×2; neighbours 5 O at 1.90–2.18 Å
Cu ×2; neighbours 4 O at 1.95–1.96 Å
Cu ×2; neighbours 4 O at 1.96 Å
O ×4; neighbours 2 Cu at 1.95–1.96 Å, 2 Mg at 2.15–2.18 Å, 2 Y at 2.45–3.09 Å
O ×4; neighbours 2 Cu at 1.96 Å, 2 Y at 2.26–2.29 Å, 2 Ba at 2.98 Å
O ×2; neighbours 1 Mg at 1.90 Å, 4 Ba at 2.81–2.85 Å
Volume 133.2 Å³ per formula unit, formation energy -2191 kJ/mol


Relaxed crystal structures (±0.05 eV/atom)

### Ba5CuY2Mo2O15
Space group Immm (No. 71), 100 atoms in the conventional cell
Cell: a = 5.802 Å, b = 8.502 Å, c = 29.273 Å
Ba ×8 at 0.0000 0.7505 0.7969; neighbours 12 O at 2.73–2.99 Å
Ba ×8 at 0.5000 0.2527 0.8981; neighbours 12 O at 2.91–3.03 Å
Ba ×4 at 0.0000 0.7339 0.0000; neighbours 12 O at 2.91–3.15 Å
Y ×2 at 0.0000 0.0000 0.5000; neighbours 6 O at 2.17 Å
Y ×2 at 0.5000 0.0000 0.0000; neighbours 6 O at 2.08–2.32 Å
Y ×4 at 0.5000 0.0000 0.6055; neighbours 6 O at 2.07–2.32 Å
Cu ×4 at 0.0000 0.5000 0.6993; neighbours 6 O at 2.05–2.37 Å
Mo ×4 at 0.5000 0.5000 0.6051; neighbours 6 O at 1.91–1.94 Å
Mo ×4 at 0.0000 0.0000 0.7063; neighbours 6 O at 1.89–1.95 Å
O ×8 at 0.5000 0.7223 0.7960; neighbours 1 Mo at 1.89 Å, 1 Cu at 2.37 Å, 4 Ba at 2.73–3.00 Å
O ×8 at 0.0000 0.2271 0.8928; neighbours 1 Mo at 1.93 Å, 1 Y at 2.32 Å, 4 Ba at 2.82–3.15 Å
O ×4 at 0.0000 0.2548 0.5000; neighbours 2 Y at 2.08–2.17 Å, 4 Ba at 2.91–2.98 Å
O ×8 at 0.2676 0.5000 0.8398; neighbours 1 Mo at 1.91 Å, 1 Y at 2.23 Å, 4 Ba at 2.92–3.03 Å
O ×8 at 0.7727 0.0000 0.9422; neighbours 1 Mo at 1.91 Å, 1 Y at 2.32 Å, 4 Ba at 2.96–3.12 Å
O ×8 at 0.7484 0.0000 0.5546; neighbours 2 Y at 2.07–2.17 Å, 4 Ba at 2.91–2.93 Å
O ×8 at 0.2558 0.5000 0.6503; neighbours 1 Mo at 1.94 Å, 1 Cu at 2.06 Å, 4 Ba at 2.97 Å
O ×8 at 0.7589 0.0000 0.7530; neighbours 1 Mo at 1.95 Å, 1 Cu at 2.05 Å, 4 Ba at 2.85–2.99 Å
Volume 361.0 Å³ per formula unit, formation energy -2.874 eV/atom

### Ba2CuN2
Space group I4/mmm (No. 139), 10 atoms in the conventional cell
Cell: a = 4.045 Å, c = 12.971 Å
Ba ×4 at 0.0000 0.0000 0.1492; neighbours 5 N at 2.74–2.86 Å
Cu ×2 at 0.5000 0.5000 0.0000; neighbours 2 N at 1.81 Å
N ×4 at 0.5000 0.5000 0.1394; neighbours 1 Cu at 1.81 Å, 5 Ba at 2.74–2.86 Å
Volume 106.1 Å³ per formula unit, formation energy -0.361 eV/atom